Relaxed crystal structures (calculated, from a machine-learned potential, ±0.05 eV per atom)

### CePdP
Space group P6_3/mmc (No. 194), 6 atoms in the conventional cell
Cell: a = 4.221 Å, c = 7.772 Å
Ce ×2 at 0.0000 0.0000 0.5000; neighbours 6 Pd at 3.12 Å, 6 P at 3.12 Å, 8 Ce at 3.89–4.22 Å
P ×2 at 0.3333 0.6667 0.7500; neighbours 3 Pd at 2.44 Å, 6 Ce at 3.12 Å
Pd ×2 at 0.3333 0.6667 0.2500; neighbours 3 P at 2.44 Å, 6 Ce at 3.12 Å
Volume 60.0 Å³ per formula unit, formation energy −4.21 eV per formula unit

### Ca2Al4H10Si4O21
Space group C2/c (No. 15), 164 atoms in the conventional cell
Cell: a = 21.483 Å, b = 8.713 Å, c = 9.269 Å, β = 91.49 °
Ca ×8 at 0.8559 0.6978 0.0430; neighbours 8 O at 2.33–3.07 Å
Al ×8 at 0.6161 0.5842 0.6022; neighbours 4 O at 1.73–1.76 Å
Al ×8 at 0.7001 0.8165 0.2852; neighbours 4 O at 1.73–1.75 Å
Si ×8 at 0.5671 0.6846 0.2898; neighbours 4 O at 1.61–1.64 Å
Si ×8 at 0.7397 0.5072 0.4629; neighbours 4 O at 1.60–1.63 Å
H ×8 at 0.9547 0.8870 0.1518; neighbours 1 O at 0.98 Å
H ×8 at 0.9944 0.8110 0.0325; neighbours 1 O at 0.97 Å
H ×8 at 0.8159 0.7157 0.3249; neighbours 1 O at 0.97 Å
H ×8 at 0.5434 0.9771 0.0862; neighbours 1 O at 0.96 Å
H ×8 at 0.5767 0.1133 0.0152; neighbours 1 O at 0.97 Å
O ×8 at 0.5687 0.5166 0.2176; neighbours 1 Si at 1.61 Å, 1 Al at 1.73 Å
O ×8 at 0.5723 0.6752 0.4645; neighbours 1 Si at 1.62 Å, 1 Al at 1.75 Å
O ×8 at 0.6226 0.7885 0.2287; neighbours 1 Si at 1.61 Å, 1 Al at 1.75 Å, 1 Ca at 2.57 Å
O ×8 at 0.6719 0.5357 0.0248; neighbours 1 Si at 1.62 Å, 1 Al at 1.76 Å, 1 Ca at 2.47 Å
O ×8 at 0.7082 0.9680 0.4079; neighbours 1 Si at 1.63 Å, 1 Al at 1.75 Å, 1 Ca at 2.48 Å
O ×8 at 0.7350 0.6558 0.3612; neighbours 1 Si at 1.60 Å, 1 Al at 1.73 Å
O ×8 at 0.7339 0.8583 0.1205; neighbours 1 Si at 1.62 Å, 1 Al at 1.75 Å, 2 Ca at 2.47–3.07 Å
O ×4 at 0.5000 0.7659 0.2500; neighbours 2 Si at 1.64 Å
O ×8 at 0.8520 0.7688 0.2890; neighbours 1 H at 0.97 Å, 1 Al at 1.76 Å, 1 Ca at 2.37 Å
O ×8 at 0.5716 0.0028 0.0109; neighbours 2 H at 0.96 Å, 1 Ca at 2.40 Å
O ×8 at 0.9540 0.8081 0.0771; neighbours 2 H at 0.97 Å, 1 Ca at 2.33 Å
Volume 433.6 Å³ per formula unit, formation energy −105.55 eV per formula unit

### Sr2TbTiO6
Space group Fm-3m (No. 225), 40 atoms in the conventional cell
Cell: a = 8.116 Å
Sr ×8 at 0.2500 0.2500 0.2500; neighbours 12 O at 2.87 Å
Tb ×4 at 0.0000 0.5000 0.5000; neighbours 6 O at 2.11 Å
Ti ×4 at 0.0000 0.0000 0.5000; neighbours 6 O at 1.94 Å
O ×24 at 0.7604 0.0000 0.5000; neighbours 1 Ti at 1.94 Å, 1 Tb at 2.11 Å, 4 Sr at 2.87 Å
Volume 133.7 Å³ per formula unit, formation energy −33.51 eV per formula unit